Crystal structures (calculated, machine-learned potential, ±0.05 eV/atom)

MgW2O4F4
Space group P-4m2 (No. 115), 11 atoms in the conventional cell
Cell: a = 3.770 Å, c = 9.397 Å
Mg ×1 at 0.5000 0.5000 0.0000; neighbours 4 F at 1.93 Å, 2 O at 2.11 Å
W ×2 at 0.5000 0.0000 0.2772; neighbours 2 F at 1.84–2.19 Å, 4 O at 1.88–1.95 Å
O ×2 at 0.5000 0.5000 0.7752; neighbours 2 W at 1.95 Å, 1 Mg at 2.11 Å
O ×2 at 0.0000 0.0000 0.7248; neighbours 2 W at 1.88 Å
F ×2 at 0.5000 0.0000 0.0444; neighbours 2 Mg at 1.93 Å, 1 W at 2.19 Å
F ×2 at 0.5000 0.0000 0.4735; neighbours 1 W at 1.84 Å
Volume 133.5 Å³ per formula unit, formation energy -2.549 eV/atom

Pb3Br2O2
Space group Pnma (No. 62), 28 atoms in the conventional cell
Cell: a = 12.153 Å, b = 5.841 Å, c = 9.711 Å
Pb ×4 at 0.5790 0.7500 0.5796; neighbours 4 O at 2.34–2.44 Å, 3 Br at 3.41–3.53 Å
Pb ×4 at 0.7869 0.7500 0.8669; neighbours 2 O at 2.22 Å, 4 Br at 3.00–3.56 Å
Pb ×4 at 0.0575 0.7500 0.2896; neighbours 2 O at 2.27 Å, 5 Br at 3.08–3.60 Å
Br ×4 at 0.8692 0.7500 0.5752; neighbours 5 Pb at 3.00–3.60 Å
Br ×4 at 0.3106 0.7500 0.3041; neighbours 7 Pb at 3.08–3.56 Å
O ×8 at 0.9218 0.4957 0.8896; neighbours 4 Pb at 2.22–2.44 Å
Volume 172.3 Å³ per formula unit, formation energy -1.120 eV/atom

Ag2MgMn2O4
Space group Cm (No. 8), 18 atoms in the conventional cell
Cell: a = 5.536 Å, b = 2.957 Å, c = 14.191 Å, β = 90.55 °
Mg ×2 at 0.1857 0.5000 0.6284; neighbours 3 O at 1.98 Å
Mn ×2 at 0.4511 0.5000 0.4469; neighbours 5 O at 1.98–2.31 Å
Mn ×2 at 0.0101 0.0000 0.0221; neighbours 6 O at 1.94–2.23 Å
Ag ×2 at 0.3740 0.0000 0.7971; neighbours 1 O at 2.21 Å
Ag ×2 at 0.1371 0.5000 0.2385; neighbours 2 O at 2.06 Å
O ×2 at 0.3676 0.0000 0.9530; neighbours 3 Mn at 1.94–2.22 Å, 1 Ag at 2.21 Å
O ×2 at 0.1527 0.5000 0.0932; neighbours 3 Mn at 1.95–2.23 Å, 1 Ag at 2.06 Å
O ×2 at 0.1293 0.5000 0.3846; neighbours 3 Mn at 1.98 Å, 1 Ag at 2.07 Å
O ×2 at 0.3618 0.0000 0.5665; neighbours 3 Mg at 1.98 Å, 2 Mn at 2.31 Å
Volume 116.1 Å³ per formula unit, formation energy -1.484 eV/atom

Li3ZnV8O16
Space group P-4m2 (No. 115), 28 atoms in the conventional cell
Cell: a = 5.838 Å, c = 8.255 Å
Li ×1 at 0.0000 0.0000 0.0000; neighbours 4 O at 1.95 Å
Li ×2 at 0.5000 0.0000 0.7516; neighbours 4 O at 1.93 Å
V ×4 at 0.2433 0.0000 0.3743; neighbours 6 O at 1.96–2.00 Å, 1 V at 2.84 Å
V ×4 at 0.7506 0.5000 0.8790; neighbours 6 O at 1.96–2.01 Å
Zn ×1 at 0.5000 0.5000 0.5000; neighbours 4 O at 1.95 Å
O ×4 at 0.7273 0.0000 0.1363; neighbours 1 Li at 1.95 Å, 3 V at 1.97 Å
O ×4 at 0.2275 0.5000 0.6361; neighbours 1 Zn at 1.95 Å, 3 V at 2.00 Å
O ×4 at 0.2728 0.5000 0.1155; neighbours 1 Li at 1.93 Å, 3 V at 1.96–1.98 Å
O ×4 at 0.7691 0.0000 0.6136; neighbours 1 Li at 1.94 Å, 3 V at 1.96–1.98 Å
Volume 281.4 Å³ per formula unit, formation energy -2.495 eV/atom

WTe7Cl5O
Space group Pcca (No. 54), 56 atoms in the conventional cell
Cell: a = 25.742 Å, b = 7.959 Å, c = 7.846 Å
Te ×8 at 0.9212 0.2567 0.4311; neighbours 3 Te at 2.75–2.93 Å
Te ×8 at 0.4216 0.7413 0.4343; neighbours 3 Te at 2.75–2.93 Å
Te ×8 at 0.6466 0.9979 0.9957; neighbours 2 Te at 2.75 Å
Te ×4 at 0.5000 0.0000 0.0000; neighbours 4 Te at 2.93 Å
W ×4 at 0.7500 0.5000 0.2928; neighbours 2 O at 1.72–2.20 Å, 4 Cl at 2.35 Å
Cl ×8 at 0.1621 0.5675 0.2507; neighbours 1 W at 2.35 Å
Cl ×8 at 0.7306 0.7858 0.2504; neighbours 1 W at 2.35 Å
Cl ×4 at 0.0000 0.5288 0.2500
O ×4 at 0.2500 0.5000 0.4876; neighbours 2 W at 1.72–2.20 Å
Volume 401.9 Å³ per formula unit, formation energy -0.605 eV/atom

In2H16C4Sb2N2Se7
Space group C2/c (No. 15), 132 atoms in the conventional cell
Cell: a = 19.924 Å, b = 7.184 Å, c = 17.106 Å, β = 123.83 °
In ×8 at 0.9555 0.2323 0.6074; neighbours 4 Se at 2.57–2.59 Å
Sb ×8 at 0.0353 0.2661 0.4521; neighbours 3 Se at 2.58 Å
H ×8 at 0.2337 0.3739 0.4188; neighbours 1 N at 1.03 Å
H ×8 at 0.1382 0.4311 0.3385; neighbours 1 N at 1.03 Å
H ×8 at 0.1695 0.1633 0.2855; neighbours 1 C at 1.09 Å
H ×8 at 0.2550 0.2814 0.3006; neighbours 1 C at 1.09 Å
H ×8 at 0.1550 0.3581 0.2127; neighbours 1 C at 1.09 Å
H ×8 at 0.2221 0.6986 0.4015; neighbours 1 C at 1.09 Å
H ×8 at 0.1784 0.6715 0.2783; neighbours 1 C at 1.09 Å
H ×8 at 0.2817 0.6077 0.3626; neighbours 1 C at 1.09 Å
C ×8 at 0.1935 0.2967 0.2823; neighbours 3 H at 1.09 Å, 1 N at 1.48 Å
C ×8 at 0.2212 0.6148 0.3480; neighbours 3 H at 1.09 Å, 1 N at 1.48 Å
Se ×4 at 0.0000 0.4418 0.7500; neighbours 2 In at 2.57 Å
Se ×8 at 0.5822 0.6253 0.6133; neighbours 1 Sb at 2.58 Å, 1 In at 2.59 Å
Se ×8 at 0.1262 0.0679 0.4204; neighbours 1 In at 2.58 Å, 1 Sb at 2.59 Å
Se ×8 at 0.6368 0.0390 0.5270; neighbours 1 In at 2.58 Å, 1 Sb at 2.59 Å
N ×8 at 0.1953 0.4239 0.3517; neighbours 2 H at 1.03 Å, 2 C at 1.48 Å
Volume 508.4 Å³ per formula unit, formation energy -0.295 eV/atom

* * *

Crystal structures (±0.05 eV per atom)

### NbPtGe
Space group Pnma (No. 62), 12 atoms in the conventional cell
Cell: a = 6.444 Å, b = 3.911 Å, c = 7.483 Å
Nb ×4 at 0.0282 0.7500 0.6700; neighbours 5 Ge at 2.68–2.83 Å, 6 Pt at 2.95–3.05 Å, 6 Nb at 3.23–3.91 Å
Ge ×4 at 0.2628 0.7500 0.3748; neighbours 4 Pt at 2.44–2.55 Å, 5 Nb at 2.68–2.83 Å
Pt ×4 at 0.1521 0.7500 0.0636; neighbours 4 Ge at 2.44–2.55 Å, 2 Pt at 2.93 Å, 6 Nb at 2.95–3.05 Å
Volume 47.1 Å³ per formula unit, formation energy -1.87 eV per formula unit

### Ho2Rh9B6
Space group P6/mmm (No. 191), 17 atoms in the conventional cell
Cell: a = 5.537 Å, c = 8.490 Å
Ho ×2 at 0.0000 0.0000 0.7051; neighbours 12 Rh at 2.98–3.27 Å, 6 B at 3.21 Å, 1 Ho at 3.48 Å
B ×2 at 0.3333 0.6667 0.0000; neighbours 6 Rh at 2.12 Å
B ×4 at 0.3333 0.6667 0.6676; neighbours 6 Rh at 2.14 Å, 3 Ho at 3.21 Å
Rh ×6 at 0.5000 0.0000 0.8357; neighbours 4 B at 2.12–2.14 Å, 6 Rh at 2.77–2.85 Å, 2 Ho at 2.98 Å
Rh ×3 at 0.5000 0.0000 0.5000; neighbours 4 B at 2.14 Å, 6 Rh at 2.77–2.85 Å, 4 Ho at 3.27 Å
Volume 225.4 Å³ per formula unit, formation energy -10.38 eV per formula unit
Same arrangement of atoms: Tm2Rh9B6, Y2Rh9B6, Lu2Rh9B6, Er2Rh9B6

### Dy2B4O9
Space group P-1 (No. 2), 30 atoms in the conventional cell
Cell: a = 6.127 Å, b = 6.397 Å, c = 7.460 Å, α = 102.49 °, β = 97.18 °, γ = 102.52 °
Dy ×2 at 0.4529 0.9090 0.7147; neighbours 10 O at 2.25–2.60 Å
Dy ×2 at 0.1130 0.3237 0.6416; neighbours 9 O at 2.29–2.63 Å
B ×2 at 0.9953 0.1464 0.1894; neighbours 3 O at 1.36–1.39 Å
B ×2 at 0.3742 0.6430 0.3484; neighbours 4 O at 1.46–1.55 Å
B ×2 at 0.2681 0.6657 0.0192; neighbours 4 O at 1.44–1.50 Å
B ×2 at 0.3385 0.3184 0.0730; neighbours 4 O at 1.42–1.48 Å
O ×2 at 0.5799 0.8176 0.4448; neighbours 1 B at 1.47 Å, 3 Dy at 2.25–2.36 Å
O ×2 at 0.7637 0.2632 0.7888; neighbours 2 B at 1.46–1.55 Å, 2 Dy at 2.52 Å
O ×2 at 0.7798 0.4070 0.5238; neighbours 1 B at 1.46 Å, 3 Dy at 2.33–2.42 Å
O ×2 at 0.8619 0.2838 0.1433; neighbours 2 B at 1.39–1.50 Å, 2 Dy at 2.53–2.63 Å
O ×2 at 0.5381 0.5372 0.7485; neighbours 2 B at 1.45 Å, 2 Dy at 2.60 Å
O ×2 at 0.7751 0.5717 0.0402; neighbours 2 B at 1.42–1.44 Å, 1 Dy at 2.29 Å
O ×2 at 0.8120 0.8692 0.8804; neighbours 2 B at 1.36–1.48 Å, 1 Dy at 2.48 Å
O ×2 at 0.0682 0.9547 0.6757; neighbours 1 B at 1.36 Å, 3 Dy at 2.39–2.58 Å
O ×2 at 0.4955 0.2105 0.9795; neighbours 2 B at 1.46–1.49 Å, 2 Dy at 2.39–2.56 Å
Volume 137.1 Å³ per formula unit, formation energy -48.21 eV per formula unit

### GdTl9Te6
Space group I4/m (No. 87), 32 atoms in the conventional cell
Cell: a = 8.771 Å, c = 13.032 Å
Gd ×2 at 0.5000 0.5000 0.5000; neighbours 6 Te at 3.09–3.14 Å, 8 Tl at 4.02 Å
Tl ×2 at 0.0000 0.0000 0.5000; neighbours 6 Te at 3.43 Å
Tl ×16 at 0.8597 0.6539 0.3393; neighbours 3 Te at 3.16–3.47 Å, 3 Tl at 3.46–3.48 Å, 1 Gd at 4.02 Å
Te ×4 at 0.5000 0.5000 0.2633; neighbours 1 Gd at 3.09 Å, 1 Tl at 3.43 Å
Te ×8 at 0.1501 0.3248 0.0000; neighbours 1 Gd at 3.14 Å, 7 Tl at 3.16–3.47 Å
Volume 501.3 Å³ per formula unit, formation energy -7.88 eV per formula unit
Same arrangement of atoms: SmTl9Te6